Crystal structures (computed, ±5 kJ/mol per atom)

EuEr2S4
Space group Pnma (No. 62), 28 atoms in the conventional cell
Cell: a = 11.808 Å, b = 3.939 Å, c = 14.148 Å
Eu ×4 at 0.7427 0.2500 0.3387; neighbours 8 S at 3.04–3.27 Å
Er ×4 at 0.0813 0.2500 0.8988; neighbours 6 S at 2.65–2.74 Å
Er ×4 at 0.0686 0.2500 0.3895; neighbours 6 S at 2.68–2.72 Å
S ×4 at 0.3695 0.2500 0.5265; neighbours 3 Er at 2.72–2.74 Å, 2 Eu at 3.04 Å
S ×4 at 0.4778 0.2500 0.2839; neighbours 3 Er at 2.65–2.68 Å, 2 Eu at 3.22–3.27 Å
S ×4 at 0.0861 0.2500 0.5785; neighbours 3 Er at 2.68–2.72 Å, 2 Eu at 3.06 Å
S ×4 at 0.2924 0.2500 0.8248; neighbours 3 Er at 2.70–2.72 Å, 2 Eu at 3.07 Å
Volume 164.5 Å³ per formula unit, formation energy -1666 kJ/mol

EuErTl2
Space group Fm-3m (No. 225), 16 atoms in the conventional cell
Cell: a = 7.650 Å
Eu ×4 at 0.0000 0.5000 0.0000; neighbours 8 Tl at 3.31 Å, 6 Er at 3.82 Å
Er ×4 at 0.5000 0.5000 0.0000; neighbours 8 Tl at 3.31 Å, 6 Eu at 3.82 Å
Tl ×8 at 0.2500 0.2500 0.7500; neighbours 4 Er at 3.31 Å, 4 Eu at 3.31 Å
Volume 111.9 Å³ per formula unit, formation energy -194 kJ/mol
Same arrangement of atoms: CeTmIn2, Mg2YEr, HfTiZn2, YbEuGa2

ErF3
Space group Pnma (No. 62), 16 atoms in the conventional cell
Cell: a = 6.325 Å, b = 6.814 Å, c = 4.341 Å
Er ×4 at 0.6314 0.7500 0.4368; neighbours 9 F at 2.27–2.48 Å
F ×8 at 0.1649 0.4369 0.8793; neighbours 3 Er at 2.27 Å
F ×4 at 0.5224 0.2500 0.0884; neighbours 3 Er at 2.28–2.48 Å
Volume 46.8 Å³ per formula unit, formation energy -1707 kJ/mol

---

Crystal structures (±3 kJ/mol per atom)

ErHfF7
Space group P2_1 (No. 4), 18 atoms in the conventional cell
Cell: a = 5.977 Å, b = 5.720 Å, c = 8.142 Å, β = 102.92 °
Er ×2 at 0.8461 0.8009 0.8122; neighbours 8 F at 2.16–2.35 Å
Hf ×2 at 0.6854 0.7937 0.2743; neighbours 6 F at 1.99–2.01 Å
F ×2 at 0.0373 0.5938 0.0176; neighbours 2 Er at 2.16–2.19 Å
F ×2 at 0.5630 0.0570 0.7352; neighbours 1 Hf at 2.00 Å, 1 Er at 2.22 Å
F ×2 at 0.5645 0.5334 0.7449; neighbours 1 Hf at 2.01 Å, 1 Er at 2.25 Å
F ×2 at 0.0655 0.5311 0.7078; neighbours 1 Hf at 2.00 Å, 1 Er at 2.31 Å
F ×2 at 0.7331 0.7998 0.5241; neighbours 1 Hf at 1.99 Å, 1 Er at 2.29 Å
F ×2 at 0.6372 0.7921 0.0241; neighbours 1 Hf at 1.99 Å, 1 Er at 2.35 Å
F ×2 at 0.0995 0.0217 0.7089; neighbours 1 Hf at 2.00 Å, 1 Er at 2.27 Å
Volume 135.7 Å³ per formula unit, formation energy -3643 kJ/mol

K3ErF6
Space group Fm-3m (No. 225), 40 atoms in the conventional cell
Cell: a = 9.207 Å
K ×8 at 0.7500 0.7500 0.2500; neighbours 12 F at 3.26 Å
K ×4 at 0.0000 0.0000 0.5000; neighbours 6 F at 2.47 Å
Er ×4 at 0.5000 0.0000 0.5000; neighbours 6 F at 2.14 Å
F ×24 at 0.7321 0.0000 0.5000; neighbours 1 Er at 2.14 Å, 5 K at 2.47–3.26 Å
Volume 195.1 Å³ per formula unit, formation energy -3367 kJ/mol
Same arrangement of atoms: Cs3GaI6, Rb3ScI6, Rb3SbF6, Cs3BiCl6

KEr2F7
Space group Pnma (No. 62), 80 atoms in the conventional cell
Cell: a = 11.717 Å, b = 7.751 Å, c = 13.208 Å
K ×4 at 0.9142 0.7500 0.0942; neighbours 9 F at 2.56–3.21 Å
K ×4 at 0.4361 0.2500 0.9366; neighbours 11 F at 2.68–3.31 Å
Er ×8 at 0.7432 0.9756 0.3363; neighbours 8 F at 2.20–2.35 Å
Er ×4 at 0.5068 0.7500 0.7582; neighbours 9 F at 2.18–2.61 Å
Er ×4 at 0.2087 0.7500 0.9382; neighbours 8 F at 2.13–2.40 Å
F ×8 at 0.2176 0.4841 0.9984; neighbours 2 Er at 2.21 Å, 2 K at 2.68–3.24 Å
F ×8 at 0.9278 0.4934 0.7677; neighbours 2 Er at 2.20–2.22 Å, 2 K at 3.21–3.29 Å
F ×4 at 0.8672 0.2500 0.9035; neighbours 3 Er at 2.27–2.35 Å, 1 K at 2.56 Å
F ×4 at 0.1903 0.2500 0.1658; neighbours 3 Er at 2.22–2.61 Å
F ×8 at 0.3320 0.4183 0.3020; neighbours 3 Er at 2.26–2.43 Å, 1 K at 3.07 Å
F ×4 at 0.2433 0.2500 0.7668; neighbours 2 Er at 2.22 Å, 2 K at 2.60–3.18 Å
F ×8 at 0.5880 0.9204 0.8778; neighbours 2 Er at 2.20–2.27 Å, 2 K at 2.80–3.21 Å
F ×4 at 0.9762 0.2500 0.0876; neighbours 2 Er at 2.19–2.26 Å, 1 K at 2.72 Å
F ×4 at 0.1234 0.2500 0.3759; neighbours 2 Er at 2.13–2.18 Å, 1 K at 3.31 Å
F ×4 at 0.3362 0.7500 0.0807; neighbours 3 Er at 2.33–2.40 Å, 1 K at 2.68 Å
Volume 150.0 Å³ per formula unit, formation energy -4017 kJ/mol

KErF4
Space group P3_1 (No. 144), 108 atoms in the conventional cell
Cell: a = 13.948 Å, c = 10.113 Å
K ×3 at 0.0504 0.6021 0.9883; neighbours 8 F at 2.51–3.04 Å
K ×3 at 0.5538 0.6207 0.0161; neighbours 8 F at 2.60–2.86 Å
K ×3 at 0.7289 0.9603 0.9834; neighbours 8 F at 2.56–2.99 Å
K ×3 at 0.2083 0.9308 0.0120; neighbours 8 F at 2.55–2.91 Å
K ×3 at 0.8984 0.2821 0.0108; neighbours 8 F at 2.58–3.04 Å
K ×3 at 0.3991 0.2745 0.9812; neighbours 8 F at 2.56–2.86 Å
Er ×3 at 0.2266 0.4261 0.9960; neighbours 7 F at 2.14–2.27 Å
Er ×3 at 0.0669 0.1158 0.9834; neighbours 7 F at 2.19–2.25 Å
Er ×3 at 0.5384 0.0929 0.0069; neighbours 7 F at 2.14–2.27 Å
Er ×3 at 0.3925 0.7830 0.9898; neighbours 7 F at 2.19–2.25 Å
Er ×3 at 0.8785 0.7586 0.9890; neighbours 7 F at 2.14–2.27 Å
Er ×3 at 0.7195 0.4490 0.0132; neighbours 7 F at 2.19–2.25 Å
F ×3 at 0.2693 0.4688 0.7789; neighbours 2 Er at 2.20–2.27 Å, 2 K at 2.85 Å
F ×3 at 0.2125 0.4759 0.2036; neighbours 2 Er at 2.20–2.25 Å, 2 K at 2.86–3.04 Å
F ×3 at 0.9265 0.0467 0.1267; neighbours 2 Er at 2.23 Å, 1 K at 2.80 Å
F ×3 at 0.0630 0.0670 0.3170; neighbours 2 Er at 2.19–2.21 Å, 1 K at 2.91 Å
F ×3 at 0.5358 0.1324 0.2231; neighbours 2 Er at 2.21–2.26 Å, 2 K at 2.84–2.86 Å
F ×3 at 0.6014 0.1464 0.7985; neighbours 2 Er at 2.19–2.26 Å, 2 K at 2.87–3.04 Å
F ×3 at 0.3932 0.7359 0.3259; neighbours 2 Er at 2.19–2.21 Å, 1 K at 2.86 Å
F ×3 at 0.2535 0.7055 0.1342; neighbours 2 Er at 2.23 Å, 1 K at 2.86 Å
F ×3 at 0.8708 0.8145 0.1964; neighbours 2 Er at 2.19–2.26 Å, 2 K at 2.92–2.99 Å
F ×3 at 0.9212 0.7978 0.7721; neighbours 2 Er at 2.21–2.27 Å, 2 K at 2.79–2.89 Å
F ×3 at 0.6271 0.4116 0.2044; neighbours 2 Er at 2.23 Å, 1 K at 2.85 Å
F ×3 at 0.7278 0.3216 0.3436; neighbours 2 Er at 2.20–2.22 Å, 1 K at 2.75 Å
F ×3 at 0.0588 0.6260 0.7347; neighbours 1 Er at 2.14 Å, 3 K at 2.56–2.62 Å
F ×3 at 0.0560 0.5837 0.2439; neighbours 2 Er at 2.23 Å, 2 K at 2.60–2.80 Å
F ×3 at 0.5553 0.6442 0.2727; neighbours 1 Er at 2.14 Å, 3 K at 2.56–2.61 Å
F ×3 at 0.4051 0.9308 0.0953; neighbours 2 Er at 2.25–2.27 Å, 2 K at 2.60–2.87 Å
F ×3 at 0.7271 0.9352 0.2359; neighbours 2 Er at 2.23 Å, 2 K at 2.58–2.77 Å
F ×3 at 0.7359 0.9792 0.7309; neighbours 1 Er at 2.14 Å, 3 K at 2.51–2.58 Å
F ×3 at 0.0891 0.2679 0.0872; neighbours 2 Er at 2.25–2.27 Å, 2 K at 2.64–2.87 Å
F ×3 at 0.2138 0.9594 0.2692; neighbours 1 Er at 2.14 Å, 3 K at 2.60–2.64 Å
F ×3 at 0.9113 0.3044 0.2646; neighbours 1 Er at 2.14 Å, 3 K at 2.55–2.60 Å
F ×3 at 0.7414 0.6100 0.0897; neighbours 2 Er at 2.24 Å, 2 K at 2.60–2.80 Å
F ×3 at 0.4033 0.2534 0.2374; neighbours 2 Er at 2.24–2.26 Å, 2 K at 2.61–2.89 Å
F ×3 at 0.4228 0.2998 0.7251; neighbours 1 Er at 2.14 Å, 3 K at 2.58–2.61 Å
Volume 94.7 Å³ per formula unit, formation energy -2308 kJ/mol
Same arrangement of atoms: KHoF4, KYF4

LiErF2
Space group P1 (No. 1), 16 atoms in the conventional cell
Cell: a = 6.341 Å, b = 6.542 Å, c = 6.629 Å, α = 105.10 °, β = 113.31 °, γ = 100.29 °
Li ×1 at 0.8666 0.2889 0.7955; neighbours 3 F at 1.90–2.08 Å
Li ×1 at 0.4815 0.3651 0.3894; neighbours 3 F at 1.81–2.06 Å
Li ×1 at 0.8948 0.8451 0.7310; neighbours 3 F at 1.86–1.94 Å
Li ×1 at 0.7823 0.6612 0.2358; neighbours 3 F at 1.96–2.07 Å
Er ×1 at 0.3628 0.2397 0.8338; neighbours 5 F at 2.27–2.56 Å
Er ×1 at 0.9578 0.1924 0.2963; neighbours 6 F at 2.31–2.54 Å
Er ×1 at 0.4337 0.7074 0.7612; neighbours 5 F at 2.27–2.45 Å
Er ×1 at 0.2602 0.7489 0.1828; neighbours 5 F at 2.30–2.62 Å
F ×1 at 0.9560 0.0790 0.6131; neighbours 2 Li at 1.90–1.94 Å, 2 Er at 2.27–2.41 Å
F ×1 at 0.1641 0.3200 0.1014; neighbours 2 Li at 2.06–2.08 Å, 3 Er at 2.36–2.62 Å
F ×1 at 0.6189 0.9033 0.1876; neighbours 1 Li at 2.07 Å, 3 Er at 2.30–2.44 Å
F ×1 at 0.6869 0.0904 0.8829; neighbours 1 Li at 1.93 Å, 3 Er at 2.37–2.45 Å
F ×1 at 0.2276 0.9088 0.8944; neighbours 1 Li at 1.86 Å, 3 Er at 2.27–2.38 Å
F ×1 at 0.6487 0.3483 0.2227; neighbours 2 Li at 1.81–2.04 Å, 2 Er at 2.31 Å
F ×1 at 0.0931 0.6106 0.3908; neighbours 1 Li at 1.96 Å, 3 Er at 2.30–2.54 Å
F ×1 at 0.5650 0.6910 0.4811; neighbours 2 Li at 1.94–1.97 Å, 2 Er at 2.30–2.33 Å
Volume 57.8 Å³ per formula unit, formation energy -1060 kJ/mol

LiEr2S2O8F3
Space group Pbcn (No. 60), 64 atoms in the conventional cell
Cell: a = 14.620 Å, b = 6.324 Å, c = 8.099 Å
Li ×4 at 0.5000 0.1279 0.7500; neighbours 1 F at 1.90 Å, 4 O at 2.10–2.45 Å
Er ×8 at 0.1017 0.1083 0.6332; neighbours 4 O at 2.21–2.34 Å, 4 F at 2.24–2.40 Å
S ×8 at 0.6637 0.8946 0.5065; neighbours 4 O at 1.46–1.49 Å
O ×8 at 0.2470 0.9400 0.0658; neighbours 1 S at 1.46 Å, 1 Er at 2.21 Å
O ×8 at 0.3869 0.0943 0.9714; neighbours 1 S at 1.47 Å, 1 Er at 2.30 Å, 1 Li at 2.45 Å
O ×8 at 0.1092 0.7399 0.6071; neighbours 1 S at 1.49 Å, 1 Li at 2.10 Å, 1 Er at 2.34 Å
O ×8 at 0.8232 0.7114 0.1647; neighbours 1 S at 1.46 Å, 1 Er at 2.28 Å
F ×8 at 0.4495 0.5341 0.3746; neighbours 3 Er at 2.27–2.40 Å
F ×4 at 0.5000 0.1721 0.2500; neighbours 1 Li at 1.90 Å, 2 Er at 2.24 Å
Volume 187.2 Å³ per formula unit, formation energy -4451 kJ/mol

ErMoO4F
Space group P2_1/c (No. 14), 28 atoms in the conventional cell
Cell: a = 5.161 Å, b = 12.200 Å, c = 6.595 Å, β = 113.18 °
Er ×4 at 0.1390 0.0509 0.2994; neighbours 2 F at 2.21–2.27 Å, 6 O at 2.28–2.38 Å
Mo ×4 at 0.4211 0.1436 0.8694; neighbours 4 O at 1.72–1.81 Å, 1 F at 2.59 Å
O ×4 at 0.8083 0.9356 0.0375; neighbours 1 Mo at 1.81 Å, 2 Er at 2.35 Å
O ×4 at 0.2626 0.8449 0.9067; neighbours 1 Mo at 1.72 Å, 1 Er at 2.35 Å
O ×4 at 0.6949 0.7230 0.2090; neighbours 1 Mo at 1.74 Å, 1 Er at 2.28 Å
O ×4 at 0.5036 0.9310 0.3384; neighbours 1 Mo at 1.81 Å, 2 Er at 2.32–2.38 Å
F ×4 at 0.9555 0.4012 0.0371; neighbours 2 Er at 2.21–2.27 Å, 1 Mo at 2.59 Å
Volume 95.4 Å³ per formula unit, formation energy -2025 kJ/mol

NaErF4
Space group I4_1/amd (No. 141), 24 atoms in the conventional cell, origin choice 2
Cell: a = 5.376 Å, c = 10.637 Å
Na ×4 at 0.5000 0.7500 0.3750; neighbours 8 F at 2.38 Å
Er ×4 at 0.5000 0.7500 0.8750; neighbours 8 F at 2.26 Å
F ×16 at 0.2689 0.5000 0.0000; neighbours 2 Er at 2.26 Å, 2 Na at 2.38 Å
Volume 76.9 Å³ per formula unit, formation energy -2297 kJ/mol
Same arrangement of atoms: TmPaO4, SmPaO4, YbPaO4, GdPaO4